# Crystal structure (computed, ±1.2 kcal/mol per atom)

### RbBeN3
Space group Pc (No. 7), 80 atoms in the conventional cell
Cell: a = 17.799 Å, b = 7.755 Å, c = 11.713 Å, β = 90.06 °
Rb ×2; neighbours 10 N at 2.96–3.76 Å
Rb ×2; neighbours 10 N at 2.98–3.76 Å
Rb ×2; neighbours 10 N at 2.96–3.76 Å
Rb ×2; neighbours 10 N at 2.99–3.76 Å
Rb ×2; neighbours 8 N at 2.90–3.69 Å
Rb ×2; neighbours 8 N at 2.90–3.67 Å
Rb ×2; neighbours 8 N at 2.90–3.71 Å
Rb ×2; neighbours 8 N at 2.90–3.69 Å
Be ×2; neighbours 2 N at 1.50 Å
Be ×2; neighbours 2 N at 1.50 Å
Be ×2; neighbours 2 N at 1.50 Å
Be ×2; neighbours 2 N at 1.50 Å
Be ×2; neighbours 2 N at 1.50 Å
Be ×2; neighbours 2 N at 1.50 Å
Be ×2; neighbours 2 N at 1.50 Å
Be ×2; neighbours 2 N at 1.50 Å
N ×2; neighbours 1 N at 1.10 Å, 3 Rb at 3.27–3.67 Å
N ×2; neighbours 1 N at 1.10 Å, 3 Rb at 3.27–3.68 Å
N ×2; neighbours 1 N at 1.10 Å, 3 Rb at 3.27–3.67 Å
N ×2; neighbours 1 N at 1.10 Å, 3 Rb at 3.28–3.67 Å
N ×2; neighbours 2 Be at 1.50 Å, 3 Rb at 2.99–3.12 Å
N ×2; neighbours 2 Be at 1.50 Å, 3 Rb at 2.96–3.13 Å
N ×2; neighbours 2 Be at 1.50 Å, 3 Rb at 2.98–3.13 Å
N ×2; neighbours 2 Be at 1.50 Å, 3 Rb at 2.96–3.14 Å
N ×2; neighbours 1 N at 1.10 Å, 3 Rb at 3.25–3.76 Å
N ×2; neighbours 1 N at 1.10 Å, 3 Rb at 3.24–3.76 Å
N ×2; neighbours 1 N at 1.10 Å, 3 Rb at 3.25–3.76 Å
N ×2; neighbours 1 N at 1.10 Å, 3 Rb at 3.24–3.76 Å
N ×2; neighbours 2 Be at 1.50 Å, 4 Rb at 2.90–3.60 Å
N ×2; neighbours 2 Be at 1.50 Å, 4 Rb at 2.90–3.59 Å
N ×2; neighbours 2 Be at 1.50 Å, 4 Rb at 2.90–3.60 Å
N ×2; neighbours 2 Be at 1.50 Å, 4 Rb at 2.90–3.61 Å
N ×2; neighbours 1 N at 1.10 Å, 3 Rb at 3.25–3.71 Å
N ×2; neighbours 1 N at 1.10 Å, 3 Rb at 3.25–3.69 Å
N ×2; neighbours 1 N at 1.10 Å, 3 Rb at 3.25–3.69 Å
N ×2; neighbours 1 N at 1.10 Å, 3 Rb at 3.25–3.67 Å
N ×2; neighbours 1 N at 1.10 Å, 2 Rb at 3.23–3.27 Å
N ×2; neighbours 1 N at 1.10 Å, 2 Rb at 3.24–3.26 Å
N ×2; neighbours 1 N at 1.10 Å, 2 Rb at 3.23–3.26 Å
N ×2; neighbours 1 N at 1.10 Å, 2 Rb at 3.24 Å
Volume 101.0 Å³ per formula unit, formation energy -30 kcal/mol

* * *

# Crystal structures (±0.05 eV/atom)

BeSiN2
Space group I-42d (No. 122), 16 atoms in the conventional cell
Cell: a = 4.041 Å, c = 8.097 Å
Be ×4 at 0.5000 0.0000 0.7500; neighbours 4 N at 1.76 Å
Si ×4 at 0.0000 0.5000 0.7500; neighbours 4 N at 1.74 Å
N ×8 at 0.7500 0.7554 0.3750; neighbours 2 Si at 1.74 Å, 2 Be at 1.76 Å
Volume 33.1 Å³ per formula unit, formation energy -1.400 eV/atom

RbNa5Be8O11
Space group P-1 (No. 2), 50 atoms in the conventional cell
Cell: a = 6.408 Å, b = 9.419 Å, c = 10.546 Å, α = 64.30 °, β = 89.25 °, γ = 70.14 °
Rb ×2 at 0.7540 0.2331 0.0623; neighbours 10 O at 2.75–3.60 Å
Na ×2 at 0.8718 0.1398 0.3722; neighbours 5 O at 2.28–2.48 Å
Na ×2 at 0.7527 0.4449 0.4821; neighbours 7 O at 2.32–2.94 Å
Na ×2 at 0.0889 0.3634 0.1432; neighbours 5 O at 2.28–2.46 Å
Na ×2 at 0.2623 0.2685 0.4616; neighbours 6 O at 2.36–2.84 Å
Na ×2 at 0.2515 0.0552 0.0272; neighbours 8 O at 2.38–3.00 Å
Be ×2 at 0.9046 0.8439 0.2988; neighbours 4 O at 1.59–1.70 Å
Be ×2 at 0.5553 0.9118 0.7263; neighbours 3 O at 1.53 Å
Be ×2 at 0.7239 0.6125 0.1489; neighbours 3 O at 1.54–1.57 Å
Be ×2 at 0.7854 0.1089 0.6478; neighbours 3 O at 1.54–1.58 Å
Be ×2 at 0.3865 0.2148 0.7281; neighbours 4 O at 1.61–1.64 Å
Be ×2 at 0.4935 0.4075 0.2526; neighbours 3 O at 1.53 Å
Be ×2 at 0.3337 0.7176 0.2407; neighbours 4 O at 1.62–1.67 Å
Be ×2 at 0.9604 0.3433 0.7843; neighbours 4 O at 1.61–1.74 Å
O ×2 at 0.4840 0.2314 0.8622; neighbours 3 Be at 1.57–1.64 Å, 2 Na at 2.39–2.67 Å, 1 Rb at 2.75 Å
O ×2 at 0.0709 0.8473 0.1779; neighbours 3 Be at 1.64–1.74 Å, 2 Na at 2.55–2.63 Å, 2 Rb at 3.04–3.17 Å
O ×2 at 0.4676 0.2414 0.2805; neighbours 2 Be at 1.53 Å, 3 Na at 2.36–2.48 Å, 1 Rb at 2.94 Å
O ×2 at 0.0163 0.8519 0.4281; neighbours 2 Be at 1.56–1.59 Å, 4 Na at 2.28–2.45 Å
O ×2 at 0.3623 0.0392 0.7567; neighbours 3 Be at 1.54–1.63 Å, 1 Rb at 2.79 Å, 3 Na at 2.84–3.00 Å
O ×2 at 0.1249 0.3424 0.6643; neighbours 3 Be at 1.63–1.70 Å, 3 Na at 2.32–2.69 Å
O ×2 at 0.2122 0.0732 0.2794; neighbours 2 Be at 1.54 Å, 3 Na at 2.31–2.74 Å, 1 Rb at 3.21 Å
O ×2 at 0.9319 0.6444 0.0860; neighbours 2 Be at 1.54–1.61 Å, 3 Na at 2.28–2.46 Å, 1 Rb at 2.78 Å
O ×2 at 0.5658 0.2653 0.6238; neighbours 3 Be at 1.58–1.67 Å, 3 Na at 2.38–2.59 Å
O ×2 at 0.7119 0.4351 0.2090; neighbours 2 Be at 1.54 Å, 3 Na at 2.39–2.94 Å, 2 Rb at 2.88–3.60 Å
O ×2 at 0.3044 0.5398 0.2799; neighbours 3 Be at 1.54–1.63 Å, 2 Na at 2.55–2.59 Å, 1 Rb at 3.25 Å
Volume 266.3 Å³ per formula unit, formation energy -2.568 eV/atom

NaBe4SbO7
Space group P6_3mc (No. 186), 26 atoms in the conventional cell
Cell: a = 5.411 Å, c = 8.822 Å
Na ×2 at 0.3333 0.6667 0.6255; neighbours 12 O at 2.70 Å
Be ×6 at 0.1658 0.3315 0.3133; neighbours 4 O at 1.63–1.65 Å
Be ×2 at 0.0000 0.0000 0.5609; neighbours 4 O at 1.63 Å
Sb ×2 at 0.3333 0.6667 0.0005; neighbours 6 O at 1.96 Å
O ×6 at 0.6764 0.8382 0.1282; neighbours 2 Be at 1.63 Å, 1 Sb at 1.96 Å, 2 Na at 2.71 Å
O ×2 at 0.0000 0.0000 0.8751; neighbours 4 Be at 1.64 Å
O ×6 at 0.5042 0.0083 0.8719; neighbours 2 Be at 1.63 Å, 1 Sb at 1.96 Å, 2 Na at 2.70 Å
Volume 111.9 Å³ per formula unit, formation energy -2.694 eV/atom

Na10Be4Si4O17
Space group P-43m (No. 215), 35 atoms in the conventional cell
Cell: a = 7.234 Å
Na ×4 at 0.8406 0.1594 0.8406; neighbours 6 O at 2.26–2.59 Å
Na ×3 at 0.5000 0.5000 0.0000; neighbours 8 O at 2.56 Å
Na ×3 at 0.0000 0.0000 0.5000; neighbours 8 O at 2.44–2.96 Å
Be ×4 at 0.3668 0.3668 0.3668; neighbours 4 O at 1.63–1.67 Å
Si ×4 at 0.2794 0.2794 0.7206; neighbours 4 O at 1.59–1.65 Å
O ×12 at 0.7613 0.5000 0.7613; neighbours 1 Be at 1.63 Å, 1 Si at 1.65 Å, 4 Na at 2.44–2.59 Å
O ×4 at 0.8473 0.1527 0.1527; neighbours 1 Si at 1.59 Å, 6 Na at 2.26–2.96 Å
O ×1 at 0.5000 0.5000 0.5000; neighbours 4 Be at 1.67 Å
Volume 378.6 Å³ per formula unit, formation energy -2.725 eV/atom

NaBeSi3O8
Space group Cc (No. 9), 104 atoms in the conventional cell
Cell: a = 11.843 Å, b = 8.217 Å, c = 15.969 Å, β = 94.03 °
Na ×4 at 0.6144 0.1497 0.6982; neighbours 7 O at 2.32–3.00 Å
Na ×4 at 0.4195 0.9706 0.7196; neighbours 7 O at 2.30–2.76 Å
Be ×4 at 0.4865 0.9848 0.8856; neighbours 3 O at 1.50–1.60 Å
Be ×4 at 0.5348 0.9525 0.5671; neighbours 3 O at 1.55–1.59 Å
Si ×4 at 0.6212 0.1887 0.9067; neighbours 5 O at 1.70–1.76 Å
Si ×4 at 0.3465 0.2010 0.5822; neighbours 4 O at 1.61–1.65 Å
Si ×4 at 0.1150 0.9581 0.7916; neighbours 4 O at 1.59–1.64 Å
Si ×4 at 0.8801 0.9557 0.7035; neighbours 4 O at 1.61–1.63 Å
Si ×4 at 0.3171 0.7407 0.8101; neighbours 4 O at 1.57–1.67 Å
Si ×4 at 0.6826 0.7566 0.7031; neighbours 4 O at 1.61–1.64 Å
O ×4 at 0.5978 0.3880 0.8828; neighbours 2 Si at 1.59–1.70 Å
O ×4 at 0.8640 0.8949 0.6062; neighbours 2 Si at 1.63–1.65 Å
O ×4 at 0.5400 0.0664 0.9706; neighbours 2 Be at 1.55–1.60 Å, 1 Si at 1.76 Å
O ×4 at 0.4620 0.0980 0.5972; neighbours 1 Be at 1.57 Å, 1 Si at 1.61 Å, 2 Na at 2.30–2.37 Å
O ×4 at 0.5389 0.1037 0.8264; neighbours 1 Be at 1.52 Å, 1 Si at 1.71 Å, 2 Na at 2.32–2.40 Å
O ×4 at 0.5082 0.4004 0.7293; neighbours 2 Si at 1.61–1.63 Å, 1 Na at 2.48 Å
O ×4 at 0.2261 0.8659 0.7583; neighbours 2 Si at 1.64–1.67 Å, 2 Na at 2.38–2.56 Å
O ×4 at 0.7803 0.8688 0.7514; neighbours 2 Si at 1.62 Å
O ×4 at 0.5923 0.8687 0.6491; neighbours 1 Be at 1.59 Å, 1 Si at 1.61 Å, 2 Na at 2.45–2.55 Å
O ×4 at 0.4191 0.8425 0.8509; neighbours 1 Be at 1.50 Å, 1 Si at 1.57 Å, 1 Na at 2.35 Å
O ×4 at 0.7436 0.1300 0.8666; neighbours 2 Si at 1.58–1.70 Å, 1 Na at 3.00 Å
O ×4 at 0.2591 0.1330 0.6498; neighbours 2 Si at 1.64 Å, 1 Na at 2.52 Å
O ×4 at 0.6280 0.6509 0.7763; neighbours 2 Si at 1.61 Å
O ×4 at 0.3627 0.6457 0.7266; neighbours 2 Si at 1.62–1.67 Å, 2 Na at 2.76–2.94 Å
O ×4 at 0.2904 0.8370 0.9884; neighbours 1 O at 1.47 Å, 1 Si at 1.63 Å
O ×4 at 0.6888 0.7599 0.5028; neighbours 1 O at 1.47 Å, 1 Si at 1.73 Å
Volume 193.8 Å³ per formula unit, formation energy -2.720 eV/atom

Na2Be2Si3O9
Space group Pnma (No. 62), 64 atoms in the conventional cell
Cell: a = 11.719 Å, b = 9.393 Å, c = 6.785 Å
Na ×8 at 0.1523 0.4681 0.8483; neighbours 7 O at 2.48–2.81 Å
Be ×8 at 0.9301 0.5590 0.5947; neighbours 4 O at 1.59–1.67 Å
Si ×4 at 0.7456 0.7500 0.4741; neighbours 4 O at 1.59–1.65 Å
Si ×4 at 0.5041 0.2500 0.4012; neighbours 4 O at 1.60–1.66 Å
Si ×4 at 0.0625 0.7500 0.3306; neighbours 4 O at 1.59–1.65 Å
O ×4 at 0.3067 0.2500 0.7516; neighbours 2 Si at 1.62–1.65 Å, 2 Na at 2.81 Å
O ×8 at 0.4460 0.8966 0.6808; neighbours 1 Be at 1.59 Å, 1 Si at 1.60 Å, 2 Na at 2.62–2.74 Å
O ×8 at 0.4593 0.1092 0.9558; neighbours 1 Si at 1.59 Å, 2 Be at 1.65–1.67 Å
O ×8 at 0.6878 0.3969 0.9978; neighbours 1 Be at 1.59 Å, 1 Si at 1.59 Å, 2 Na at 2.48 Å
O ×4 at 0.8644 0.2500 0.1227; neighbours 2 Si at 1.64 Å, 2 Na at 2.66 Å
O ×4 at 0.5263 0.2500 0.6424; neighbours 2 Si at 1.65 Å, 2 Na at 2.53 Å
Volume 186.7 Å³ per formula unit, formation energy -3.016 eV/atom